# Relaxed crystal structures (computed, from a machine-learned potential, ±1.2 kcal/mol per atom)

### Ti3Si
Space group P6_3/mmc (No. 194), 8 atoms in the conventional cell
Cell: a = 5.637 Å, c = 4.512 Å
Ti ×6 at 0.3429 0.1715 0.7500; neighbours 12 Ti at 2.74–3.92 Å, 4 Si at 2.75–2.82 Å
Si ×2 at 0.3333 0.6667 0.7500; neighbours 12 Ti at 2.75–2.82 Å
Volume 62.1 Å³ per formula unit, formation energy -41 kcal/mol
Same arrangement of atoms: Tb3In

### TiSi2
Space group Immm (No. 71), 6 atoms in the conventional cell
Cell: a = 2.948 Å, b = 3.408 Å, c = 8.353 Å
Ti ×2 at 0.0000 0.5000 0.5000; neighbours 10 Si at 2.66–2.76 Å, 4 Ti at 2.95–3.41 Å
Si ×4 at 0.0000 0.5000 0.8303; neighbours 4 Si at 2.62 Å, 5 Ti at 2.66–2.76 Å
Volume 42.0 Å³ per formula unit, formation energy -22 kcal/mol